Crystal structures of RbW3O9 (computed, from a machine-learned potential, ±2 kcal/mol)

a) P6_322, 178.4 Å³ per formula unit, energy above the lowest 0.0 kcal/mol; a = 7.383 Å, c = 7.561 Å
   Rb (0.000, 0.000, 0.250): 18 O at 3.24–3.69 Å
   W (0.000, 0.477, 0.000): 6 O at 1.84–2.01 Å
   O (0.215, 0.419, 0.992): 2 W at 1.84–2.01 Å, 2 Rb at 3.24–3.32 Å
   O (0.015, 0.508, 0.250): 2 W at 1.90 Å, 2 Rb at 3.69 Å

b) P6_3/mmc, 177.6 Å³ per formula unit, energy above the lowest 1.5 kcal/mol; a = 7.357 Å, c = 7.580 Å
   Rb (0.000, 0.000, 0.750): 18 O at 3.23–3.68 Å
   W (0.000, 0.500, 0.500): 6 O at 1.90 Å
   O (0.210, 0.421, 0.488): 2 W at 1.91 Å, 2 Rb at 3.23–3.34 Å
   O (0.021, 0.510, 0.750): 2 W at 1.90 Å, 2 Rb at 3.68 Å

c) P6/mmm, 178.5 Å³ per formula unit, energy above the lowest 1.5 kcal/mol; a = 7.366 Å, c = 3.799 Å
   Rb (0.000, 0.000, 0.500): 18 O at 3.29–3.68 Å
   W (0.500, 0.500, 0.000): 6 O at 1.90 Å
   O (0.000, 0.500, 0.500): 2 W at 1.90 Å, 2 Rb at 3.68 Å
   O (0.579, 0.789, 0.000): 2 W at 1.91 Å, 2 Rb at 3.29 Å

d) P6_3cm, 178.8 Å³ per formula unit, energy above the lowest 0.0 kcal/mol; a = 7.387 Å, c = 7.569 Å
   Rb (0.000, 0.000, 0.994): 18 O at 3.28–3.69 Å
   W (0.000, 0.478, 0.242): 6 O at 1.83–2.01 Å
   O (0.420, 0.214, 0.243): 2 W at 1.83–2.01 Å, 2 Rb at 3.28 Å
   O (0.500, 0.500, 0.492): 2 W at 1.90 Å, 2 Rb at 3.69 Å

e) P6_3/mcm, 178.8 Å³ per formula unit, energy above the lowest 0.0 kcal/mol; a = 7.385 Å, c = 7.569 Å
   Rb (0.000, 0.000, 0.500): 18 O at 3.29–3.69 Å
   W (0.521, 0.000, 0.750): 6 O at 1.83–2.01 Å
   O (0.500, 0.000, 0.500): 2 W at 1.90 Å, 2 Rb at 3.69 Å
   O (0.786, 0.580, 0.750): 2 W at 1.83–2.01 Å, 2 Rb at 3.29 Å

---

Relaxed crystal structures (±0.03 eV/atom)

RbW8O32
Space group P1 (No. 1), 41 atoms in the conventional cell
Cell: a = 7.538 Å, b = 9.062 Å, c = 10.468 Å, α = 91.31 °, β = 104.88 °, γ = 114.18 °
Rb ×1 at 0.3874 0.9025 0.0474; neighbours 10 O at 2.81–3.73 Å
W ×1 at 0.4073 0.7770 0.4838; neighbours 5 O at 1.75–2.06 Å
W ×1 at 0.1429 0.2314 0.5152; neighbours 5 O at 1.75–2.08 Å
W ×1 at 0.6450 0.2289 0.5110; neighbours 5 O at 1.76–2.08 Å
W ×1 at 0.9107 0.7753 0.4926; neighbours 5 O at 1.74–2.06 Å
W ×1 at 0.8661 0.5759 0.7992; neighbours 7 O at 1.71–2.85 Å
W ×1 at 0.6203 0.4252 0.1920; neighbours 6 O at 1.72–2.24 Å
W ×1 at 0.1203 0.4192 0.1967; neighbours 7 O at 1.69–2.81 Å
W ×1 at 0.3749 0.5814 0.7981; neighbours 6 O at 1.72–2.21 Å
O ×1 at 0.9127 0.0844 0.7930; neighbours 1 O at 1.26 Å
O ×1 at 0.8059 0.9341 0.1915; neighbours 1 O at 1.26 Å, 1 Rb at 3.02 Å
O ×1 at 0.0939 0.9372 0.1979; neighbours 1 O at 1.27 Å, 1 Rb at 3.13 Å
O ×1 at 0.1915 0.0615 0.8128; neighbours 1 O at 1.27 Å, 1 Rb at 3.21 Å
O ×1 at 0.4720 0.0031 0.4971; neighbours 2 W at 1.89 Å
O ×1 at 0.0231 0.0034 0.4994; neighbours 2 W at 1.87 Å
O ×1 at 0.3995 0.6470 0.6104; neighbours 2 W at 1.79–2.10 Å
O ×1 at 0.1417 0.3442 0.3769; neighbours 2 W at 1.79–2.01 Å
O ×1 at 0.6140 0.3480 0.3824; neighbours 2 W at 1.77–2.13 Å
O ×1 at 0.8351 0.6589 0.6213; neighbours 2 W at 1.79–2.02 Å
O ×1 at 0.2577 0.6688 0.3245; neighbours 2 W at 1.75–2.28 Å, 1 Rb at 3.73 Å
O ×1 at 0.1831 0.3465 0.6650; neighbours 2 W at 1.75–2.21 Å
O ×1 at 0.7788 0.3475 0.6691; neighbours 2 W at 1.76–2.21 Å
O ×1 at 0.7961 0.6604 0.3341; neighbours 2 W at 1.74–2.24 Å
O ×1 at 0.9178 0.4554 0.9424; neighbours 1 O at 1.44 Å, 2 W at 1.93–2.81 Å
O ×1 at 0.6387 0.5536 0.0658; neighbours 1 W at 1.78 Å
O ×1 at 0.0951 0.5490 0.0529; neighbours 1 O at 1.44 Å, 2 W at 1.95–2.85 Å, 1 Rb at 3.07 Å
O ×1 at 0.3469 0.4532 0.9277; neighbours 1 W at 1.80 Å
O ×1 at 0.9713 0.7626 0.8947; neighbours 1 W at 1.71 Å, 1 Rb at 2.84 Å
O ×1 at 0.4644 0.2312 0.1081; neighbours 1 W at 1.72 Å, 1 Rb at 2.81 Å
O ×1 at 0.0052 0.2321 0.1030; neighbours 1 W at 1.69 Å
O ×1 at 0.5511 0.7706 0.8833; neighbours 1 W at 1.72 Å, 1 Rb at 2.85 Å
O ×1 at 0.0821 0.1012 0.8675; neighbours 2 O at 1.26 Å, 1 Rb at 3.66 Å
O ×1 at 0.9118 0.8998 0.1309; neighbours 2 O at 1.26 Å
O ×1 at 0.6542 0.8139 0.4735; neighbours 2 W at 1.78–2.06 Å
O ×1 at 0.3885 0.2406 0.5409; neighbours 2 W at 1.77–2.08 Å
O ×1 at 0.1552 0.7769 0.5269; neighbours 2 W at 1.78–2.06 Å
O ×1 at 0.8378 0.1855 0.4737; neighbours 2 W at 1.78–2.08 Å
O ×1 at 0.6003 0.5125 0.7758; neighbours 2 W at 1.79–2.10 Å
O ×1 at 0.3869 0.4697 0.2220; neighbours 2 W at 1.81–2.05 Å
O ×1 at 0.1408 0.6058 0.7754; neighbours 2 W at 1.82–2.06 Å, 1 Rb at 3.41 Å
O ×1 at 0.8722 0.4245 0.2240; neighbours 2 W at 1.84–1.98 Å
Volume 623.7 Å³ per formula unit, formation energy -1.617 eV/atom

RbWO3
Space group Pm-3m (No. 221), 5 atoms in the conventional cell
Cell: a = 3.954 Å
Rb ×1 at 0.0000 0.0000 0.0000; neighbours 12 O at 2.80 Å
W ×1 at 0.5000 0.5000 0.5000; neighbours 6 O at 1.98 Å
O ×3 at 0.0000 0.5000 0.5000; neighbours 2 W at 1.98 Å, 4 Rb at 2.80 Å
Volume 61.8 Å³ per formula unit, formation energy -2.196 eV/atom

Rb2W9O27
Space group P-62m (No. 189), 152 atoms in the conventional cell
Cell: a = 7.405 Å, c = 45.200 Å
Rb ×2 at 0.0000 0.0000 0.7200; neighbours 18 O at 3.03–3.74 Å
Rb ×2 at 0.0000 0.0000 0.8762; neighbours 18 O at 3.25–3.71 Å
Rb ×2 at 0.0000 0.0000 0.3708; neighbours 18 O at 3.19–3.71 Å
Rb ×2 at 0.0000 0.0000 0.4572; neighbours 18 O at 3.26–3.70 Å
W ×6 at 0.0000 0.4730 0.7509; neighbours 6 O at 1.81–2.04 Å
W ×6 at 0.0000 0.4689 0.9173; neighbours 6 O at 1.80–2.06 Å
W ×6 at 0.0000 0.4760 0.4164; neighbours 6 O at 1.83–2.02 Å
W ×6 at 0.4695 0.4695 0.8339; neighbours 6 O at 1.80–2.05 Å
W ×3 at 0.4656 0.4656 0.0000; neighbours 6 O at 1.78–2.06 Å
W ×6 at 0.4742 0.4742 0.3327; neighbours 6 O at 1.82–2.03 Å
W ×3 at 0.4772 0.4772 0.5000; neighbours 6 O at 1.83–2.02 Å
O ×6 at 0.0000 0.5004 0.7085; neighbours 2 W at 1.87–1.93 Å, 2 Rb at 3.74 Å
O ×6 at 0.0000 0.5008 0.8752; neighbours 2 W at 1.88–1.92 Å, 2 Rb at 3.70 Å
O ×6 at 0.0000 0.5008 0.0418; neighbours 2 W at 1.86–1.91 Å
O ×6 at 0.0000 0.5001 0.7919; neighbours 2 W at 1.87–1.91 Å
O ×6 at 0.0000 0.4999 0.3747; neighbours 2 W at 1.89–1.91 Å, 2 Rb at 3.71 Å
O ×6 at 0.0000 0.5001 0.5418; neighbours 2 W at 1.90 Å, 2 Rb at 3.70 Å
O ×12 at 0.2071 0.7850 0.7499; neighbours 2 W at 1.81–2.04 Å, 1 Rb at 3.03 Å
O ×12 at 0.2061 0.7847 0.9163; neighbours 2 W at 1.80–2.06 Å, 1 Rb at 3.25 Å
O ×12 at 0.2062 0.7860 0.4165; neighbours 2 W at 1.83–2.02 Å, 2 Rb at 3.26–3.40 Å
O ×12 at 0.2158 0.7939 0.8338; neighbours 2 W at 1.80–2.05 Å, 1 Rb at 3.32 Å
O ×6 at 0.2176 0.7934 0.0000; neighbours 2 W at 1.78–2.06 Å
O ×12 at 0.2142 0.7940 0.3332; neighbours 2 W at 1.82–2.03 Å, 2 Rb at 3.19–3.61 Å
O ×6 at 0.2141 0.7935 0.5000; neighbours 2 W at 1.83–2.02 Å, 2 Rb at 3.32 Å
Volume 536.6 Å³ per formula unit, formation energy -2.253 eV/atom

Rb8W13O43
Space group P1 (No. 1), 64 atoms in the conventional cell
Cell: a = 7.174 Å, b = 7.291 Å, c = 23.583 Å, α = 89.69 °, β = 83.95 °, γ = 61.83 °
Rb: neighbours 8 to 13 O at 2.67–3.74 Å
W: neighbours 5 to 6 O at 1.71–2.28 Å
O: neighbours 1 to 2 W at 1.71–2.28 Å, 1 to 3 Rb at 2.67–3.74 Å
Volume 1079.9 Å³ per formula unit, formation energy -2.203 eV/atom